# Relaxed crystal structures (computed, ±0.05 eV/atom)

Rb2NaMnF6
Space group I4/mmm (No. 139), 20 atoms in the conventional cell
Cell: a = 5.849 Å, c = 8.631 Å
Rb ×4; neighbours 12 F at 2.93–3.00 Å
Na ×2; neighbours 6 F at 2.24–2.27 Å
Mn ×2; neighbours 6 F at 1.86–2.08 Å
F ×4; neighbours 1 Mn at 2.08 Å, 1 Na at 2.24 Å, 4 Rb at 2.93 Å
F ×8; neighbours 1 Mn at 1.86 Å, 1 Na at 2.27 Å, 4 Rb at 3.00 Å
Volume 147.6 Å³ per formula unit, formation energy -3.014 eV/atom
Same arrangement of atoms: K2NaPdF6, Rb2NaNiF6, Cs2AgNbF6, Sr2InReO6

---

Pr
Space group Im-3m (No. 229), 2 atoms in the conventional cell
Cell: a = 4.079 Å
Pr ×2; neighbours 14 Pr at 3.53–4.08 Å
Volume 33.9 Å³ per formula unit, formation energy 0.096 eV/atom
Same arrangement of atoms: Co, Au, Pu, Np

---

NaCaMgFeSi4O12
Space group C2 (No. 5), 40 atoms in the conventional cell
Cell: a = 9.666 Å, b = 8.813 Å, c = 5.252 Å, β = 106.59 °
Na ×2; neighbours 8 O at 2.38–2.78 Å
Ca ×2; neighbours 8 O at 2.34–2.70 Å
Mg ×2; neighbours 6 O at 2.02–2.09 Å
Fe ×2; neighbours 6 O at 1.95–2.12 Å
Si ×4; neighbours 4 O at 1.58–1.67 Å
Si ×4; neighbours 4 O at 1.60–1.66 Å
O ×4; neighbours 2 Si at 1.66 Å, 1 Na at 2.51 Å, 1 Ca at 2.70 Å
O ×4; neighbours 2 Si at 1.65–1.67 Å, 1 Ca at 2.48 Å, 1 Na at 2.78 Å
O ×4; neighbours 1 Si at 1.58 Å, 1 Mg at 2.02 Å, 1 Ca at 2.34 Å
O ×4; neighbours 1 Si at 1.60 Å, 1 Fe at 1.95 Å, 1 Na at 2.38 Å
O ×4; neighbours 1 Si at 1.61 Å, 1 Fe at 2.00 Å, 1 Mg at 2.09 Å, 1 Na at 2.39 Å
O ×4; neighbours 1 Si at 1.61 Å, 1 Mg at 2.07 Å, 1 Fe at 2.12 Å, 1 Ca at 2.36 Å
Volume 214.4 Å³ per formula unit, formation energy -3.028 eV/atom

---

TbIrRhSi2
Space group I-4m2 (No. 119), 10 atoms in the conventional cell
Cell: a = 4.036 Å, c = 9.907 Å
Tb ×2; neighbours 10 Si at 3.10–3.74 Å, 4 Ir at 3.19 Å, 4 Rh at 3.19 Å, 4 Tb at 4.04 Å
Si ×4; neighbours 2 Ir at 2.38 Å, 2 Rh at 2.38 Å, 1 Si at 2.42 Å, 5 Tb at 3.10–3.74 Å
Ir ×2; neighbours 4 Si at 2.38 Å, 4 Rh at 2.85 Å, 4 Tb at 3.19 Å
Rh ×2; neighbours 4 Si at 2.38 Å, 4 Ir at 2.85 Å, 4 Tb at 3.19 Å
Volume 80.7 Å³ per formula unit, formation energy -1.113 eV/atom
Same arrangement of atoms: NdFeOsSi2, CeNiCuSi2, CePdCuSi2, NdFeCoSi2

---

LuCuGe
Space group P-3m1 (No. 164), 6 atoms in the conventional cell
Cell: a = 4.292 Å, c = 6.953 Å
Lu ×2; neighbours 6 Cu at 2.91–3.04 Å, 6 Ge at 2.94–3.24 Å, 8 Lu at 3.30–4.29 Å
Cu ×2; neighbours 3 Cu at 2.49 Å, 6 Lu at 2.91–3.04 Å, 1 Ge at 3.11 Å
Ge ×2; neighbours 3 Ge at 2.53 Å, 6 Lu at 2.94–3.24 Å, 1 Cu at 3.11 Å
Volume 55.5 Å³ per formula unit, formation energy -0.321 eV/atom
Same arrangement of atoms: HoCdIn, LaAgPb, DyCdIn, SmCdIn

---

Zr20Sn13
Space group P2/m (No. 10), 33 atoms in the conventional cell
Cell: a = 5.824 Å, b = 14.749 Å, c = 8.520 Å, β = 90.11 °
Zr ×2; neighbours 8 Zr at 2.91–3.58 Å, 6 Sn at 2.97–3.03 Å
Zr ×2; neighbours 8 Zr at 2.91–3.60 Å, 6 Sn at 2.97–3.02 Å
Zr ×2; neighbours 8 Zr at 2.91–3.62 Å, 6 Sn at 3.02–3.05 Å
Zr ×2; neighbours 8 Zr at 2.91–3.58 Å, 6 Sn at 2.99–3.02 Å
Zr ×2; neighbours 6 Sn at 2.78–3.14 Å, 10 Zr at 3.43–3.95 Å
Zr ×2; neighbours 5 Sn at 2.87–3.15 Å, 10 Zr at 3.55–3.66 Å
Zr ×4; neighbours 5 Sn at 2.89–3.16 Å, 10 Zr at 3.57–3.66 Å
Zr ×4; neighbours 6 Sn at 2.78–3.16 Å, 10 Zr at 3.40–4.02 Å
Sn ×2; neighbours 9 Zr at 2.95–3.14 Å, 1 Sn at 3.40 Å
Sn ×2; neighbours 9 Zr at 2.90–3.15 Å, 2 Sn at 3.44 Å
Sn ×4; neighbours 9 Zr at 2.96–3.16 Å, 1 Sn at 3.43 Å
Sn ×4; neighbours 9 Zr at 2.87–3.16 Å, 1 Sn at 3.43 Å
Sn ×1; neighbours 6 Zr at 2.78 Å
Volume 731.8 Å³ per formula unit, formation energy -0.698 eV/atom